## Relaxed crystal structures (calculated, from a machine-learned potential, ±0.03 eV/atom)

### Na8Zn3ZrSi3S3O24
Space group P1 (No. 1), 126 atoms in the conventional cell
Cell: a = 8.918 Å, b = 8.975 Å, c = 21.823 Å, α = 90.23 °, β = 91.25 °, γ = 117.62 °
Na: neighbours 5 to 8 O at 2.20–3.05 Å
Zr: neighbours 6 O at 1.97–2.26 Å
Zn: neighbours 4 to 5 O at 1.85–2.34 Å
Si: neighbours 4 O at 1.60–1.70 Å
S: neighbours 4 O at 1.45–1.53 Å
O: neighbours 0 to 1 S at 1.45–1.53 Å, 0 to 1 Zn at 1.85–2.34 Å, 1 to 4 Na at 2.20–3.05 Å, 0 to 1 Si at 1.60–1.70 Å, 0 to 1 Zr at 1.97–2.26 Å
Volume 515.7 Å³ per formula unit, formation energy -2.323 eV/atom

### Na6Zn6Zr2SiS11O48
Space group P1 (No. 1), 222 atoms in the conventional cell
Cell: a = 8.713 Å, b = 15.083 Å, c = 21.925 Å, α = 89.91 °, β = 89.62 °, γ = 89.94 °
Na: neighbours 6 to 9 O at 2.23–3.03 Å
Zr: neighbours 6 O at 1.89–2.20 Å
Zn: neighbours 5 to 6 O at 1.88–2.34 Å
Si: neighbours 4 O at 1.57–1.67 Å
S: neighbours 4 O at 1.44–1.52 Å
O: neighbours 0 to 1 S at 1.44–1.52 Å, 0 to 1 Zn at 1.88–2.34 Å, 0 to 3 Na at 2.23–3.03 Å, 0 to 1 Si at 1.57–1.67 Å, 0 to 1 Zr at 1.89–2.20 Å
Volume 960.5 Å³ per formula unit, formation energy -2.003 eV/atom

### Na6ZnZr7Si6S6O48
Space group P1 (No. 1), 222 atoms in the conventional cell
Cell: a = 8.893 Å, b = 15.476 Å, c = 22.677 Å, α = 90.12 °, β = 90.36 °, γ = 90.00 °
Na: neighbours 5 to 9 O at 2.26–3.01 Å
Zr: neighbours 6 O at 1.90–2.34 Å
Zn: neighbours 5 to 6 O at 1.92–2.27 Å
Si: neighbours 4 O at 1.58–1.66 Å
S: neighbours 4 O at 1.44–1.49 Å
O: neighbours 0 to 1 Si at 1.58–1.66 Å, 0 to 1 Zr at 1.90–2.34 Å, 0 to 3 Na at 2.26–3.01 Å, 0 to 1 S at 1.44–1.49 Å, 0 to 1 Zn at 1.92–2.27 Å
Volume 1040.3 Å³ per formula unit, formation energy -2.672 eV/atom

### Na2Zn4Zr4SiS11O48
Space group P1 (No. 1), 210 atoms in the conventional cell
Cell: a = 8.720 Å, b = 15.081 Å, c = 22.164 Å, α = 90.06 °, β = 90.36 °, γ = 90.04 °
Na: neighbours 5 to 6 O at 2.21–2.89 Å
Zr: neighbours 6 O at 1.87–2.20 Å
Zn: neighbours 6 O at 1.90–2.25 Å
Si: neighbours 4 O at 1.56–1.67 Å
S: neighbours 4 O at 1.43–1.53 Å
O: neighbours 0 to 1 S at 1.43–1.53 Å, 0 to 1 Zn at 1.90–2.25 Å, 0 to 1 Zr at 1.87–2.20 Å, 0 to 1 Si at 1.56–1.67 Å, 0 to 1 Na at 2.21–2.89 Å
Volume 971.6 Å³ per formula unit, formation energy -2.092 eV/atom